# Relaxed crystal structures (computed, ±1.2 kcal/mol per atom)

Rb2Sn2H3N
Space group P2_1/c (No. 14), 64 atoms in the conventional cell
Cell: a = 13.198 Å, b = 9.323 Å, c = 13.043 Å, β = 107.77 °
Rb ×4 at 0.9244 0.4497 0.6793
Rb ×4 at 0.6317 0.7801 0.4203
Rb ×4 at 0.9652 0.8027 0.5100
Rb ×4 at 0.5890 0.2868 0.4358
Sn ×4 at 0.7849 0.7869 0.7106
Sn ×4 at 0.6149 0.9985 0.6858
Sn ×4 at 0.8108 0.0176 0.8693
Sn ×4 at 0.8123 0.0843 0.6497
H ×4 at 0.2003 0.8397 0.6713
H ×4 at 0.2139 0.0164 0.6813
H ×4 at 0.6235 0.3371 0.6724
H ×4 at 0.6285 0.5096 0.6505
H ×4 at 0.5369 0.4457 0.6973
H ×4 at 0.1949 0.9346 0.5649
N ×4 at 0.1735 0.9350 0.6339
N ×4 at 0.5775 0.4252 0.6436
Volume 191.0 Å³ per formula unit, formation energy -61 kcal/mol

HNS8
Space group Pca2_1 (No. 29), 40 atoms in the conventional cell
Cell: a = 12.590 Å, b = 8.040 Å, c = 8.301 Å
H ×4 at 0.5395 0.7147 0.4530
S ×4 at 0.1114 0.7040 0.1069
S ×4 at 0.0680 0.8413 0.3070
S ×4 at 0.0084 0.0601 0.2111
S ×4 at 0.8469 0.0580 0.2525
S ×4 at 0.7847 0.9020 0.0779
S ×4 at 0.7219 0.6962 0.1936
S ×4 at 0.8478 0.5641 0.2866
S ×4 at 0.9278 0.4707 0.0901
N ×4 at 0.4985 0.6293 0.5185
Volume 210.1 Å³ per formula unit, formation energy 16 kcal/mol

HNS3
Space group Pbca (No. 61), 80 atoms in the conventional cell
Cell: a = 8.006 Å, b = 12.665 Å, c = 13.867 Å
H ×8 at 0.1327 0.0580 0.6740
H ×8 at 0.3074 0.2297 0.5103
S ×8 at 0.0957 0.3520 0.4858
S ×8 at 0.8856 0.1444 0.7076
S ×8 at 0.1001 0.4403 0.6103
S ×8 at 0.8902 0.4037 0.6894
S ×8 at 0.9605 0.2794 0.7769
S ×8 at 0.0689 0.1246 0.5220
N ×8 at 0.0419 0.0991 0.6394
N ×8 at 0.1807 0.2346 0.5088
Volume 87.9 Å³ per formula unit, formation energy 12 kcal/mol

HNS
Space group Pnma (No. 62), 48 atoms in the conventional cell
Cell: a = 7.827 Å, b = 12.153 Å, c = 6.663 Å
H ×8 at 0.2680 0.9523 0.0220
H ×4 at 0.7985 0.2500 0.6375
H ×4 at 0.6379 0.2500 0.2966
S ×8 at 0.1354 0.8712 0.7479
S ×8 at 0.0344 0.8711 0.1765
N ×4 at 0.2320 0.7500 0.7093
N ×4 at 0.1009 0.7500 0.2661
N ×8 at 0.1617 0.5914 0.9869
Volume 39.6 Å³ per formula unit, formation energy 12 kcal/mol

H6N2S
Space group P2_1/c (No. 14), 72 atoms in the conventional cell
Cell: a = 7.967 Å, b = 6.894 Å, c = 13.896 Å, β = 103.78 °
H ×4 at 0.7701 0.2689 0.1356
H ×4 at 0.5950 0.0048 0.0789
H ×4 at 0.1562 0.4303 0.0577
H ×4 at 0.5439 0.1126 0.1727
H ×4 at 0.1403 0.2962 0.6959
H ×4 at 0.2697 0.3066 0.5373
H ×4 at 0.1214 0.7544 0.7010
H ×4 at 0.5260 0.7832 0.1896
H ×4 at 0.3554 0.6958 0.9861
H ×4 at 0.1764 0.3305 0.8157
H ×4 at 0.4110 0.9127 0.3901
H ×4 at 0.0895 0.9587 0.7532
S ×4 at 0.5756 0.3635 0.8501
S ×4 at 0.8912 0.7302 0.9933
N ×4 at 0.6459 0.2878 0.0884
N ×4 at 0.9238 0.3113 0.7426
N ×4 at 0.4638 0.8731 0.9019
N ×4 at 0.1027 0.2450 0.2581
Volume 92.7 Å³ per formula unit, formation energy -22 kcal/mol

H6N2S
Space group P2_1/c (No. 14), 72 atoms in the conventional cell
Cell: a = 5.513 Å, b = 6.744 Å, c = 17.685 Å, β = 99.94 °
H ×4 at 0.3666 0.7094 0.4778
H ×4 at 0.9587 0.0879 0.2013
H ×4 at 0.6364 0.7214 0.3599
H ×4 at 0.3519 0.9842 0.4240
H ×4 at 0.1952 0.5615 0.8058
H ×4 at 0.7569 0.5901 0.0056
H ×4 at 0.2032 0.1309 0.8143
H ×4 at 0.0948 0.4433 0.1851
H ×4 at 0.7379 0.1874 0.4472
H ×4 at 0.4794 0.9663 0.7315
H ×4 at 0.9419 0.2198 0.0217
H ×4 at 0.8987 0.1227 0.8205
S ×4 at 0.4541 0.8162 0.6803
S ×4 at 0.3211 0.3762 0.5730
N ×4 at 0.2248 0.7937 0.4940
N ×4 at 0.9654 0.5656 0.7071
N ×4 at 0.7917 0.0195 0.5462
N ×4 at 0.0291 0.8742 0.2864
Volume 80.9 Å³ per formula unit, formation energy -27 kcal/mol